Relaxed crystal structure (calculated, ±0.7 kcal/mol per atom)

### CoMn2Fe3P6O24
Space group P1 (No. 1), 36 atoms in the conventional cell
Cell: a = 8.158 Å, b = 8.160 Å, c = 8.498 Å, α = 92.91 °, β = 118.23 °, γ = 117.00 °
Mn ×1 at 0.0018 0.9986 0.0017
Mn ×1 at 1.0000 0.5006 0.5001
Fe ×1 at 0.2983 0.3589 0.6601
Fe ×1 at 0.7015 0.1389 0.8416
Fe ×1 at 0.7018 0.6411 0.3405
Co ×1 at 0.3018 0.8608 0.1622
P ×1 at 0.7899 0.0597 0.5346
P ×1 at 0.2031 0.4541 0.2496
P ×1 at 0.5232 0.7555 0.9646
P ×1 at 0.4758 0.2443 0.0361
P ×1 at 0.7971 0.5465 0.7501
P ×1 at 0.2106 0.9401 0.4650
O ×1 at 0.4313 0.4974 0.3231
O ×1 at 0.6418 0.6792 0.1044
O ×1 at 0.8033 0.8972 0.4625
O ×1 at 0.8378 0.0638 0.7329
O ×1 at 0.5739 0.0405 0.3944
O ×1 at 0.9711 0.2660 0.5595
O ×1 at 0.0350 0.2492 0.0911
O ×1 at 0.1554 0.4425 0.4074
O ×1 at 0.5709 0.1627 0.9662
O ×1 at 0.3313 0.6049 0.7654
O ×1 at 0.2955 0.0865 0.0611
O ×1 at 0.8282 0.3910 0.8212
O ×1 at 0.1717 0.6098 0.1772
O ×1 at 0.7068 0.9128 0.9420
O ×1 at 0.6685 0.3953 0.2346
O ×1 at 0.4271 0.8386 0.0319
O ×1 at 0.8436 0.5589 0.5913
O ×1 at 0.9661 0.7510 0.9087
O ×1 at 0.0281 0.7342 0.4396
O ×1 at 0.4255 0.9599 0.6059
O ×1 at 0.1629 0.9342 0.2661
O ×1 at 0.1963 0.1035 0.5341
O ×1 at 0.3540 0.3181 0.8951
O ×1 at 0.5690 0.5035 0.6779
Volume 417.9 Å³ per formula unit, formation energy −1795 kcal/mol

* * *

Relaxed crystal structures (±1.2 kcal/mol per atom)

CdCu3Ti4O12
Space group Im-3 (No. 204), 40 atoms in the conventional cell
Cell: a = 7.358 Å
Ti ×8 at 0.2500 0.7500 0.7500
Cd ×2 at 0.5000 0.5000 0.5000
Cu ×6 at 0.0000 0.5000 0.5000
O ×24 at 0.0000 0.1794 0.3037
Volume 199.1 Å³ per formula unit, formation energy -1084 kcal/mol
Same arrangement of atoms: Cu3YTi4O12, MgCu3Ni4O12, CaCu3Mn4O12, MgCu3V4O12

ZnMn11O16
Space group C222 (No. 21), 56 atoms in the conventional cell
Cell: a = 8.138 Å, b = 9.306 Å, c = 8.141 Å
Mn ×8 at 0.8760 0.6243 0.1267
Mn ×8 at 0.8737 0.8757 0.3764
Mn ×4 at 0.7500 0.2500 0.2503
Mn ×2 at 0.0000 0.0000 0.0000
Zn ×2 at 0.5000 0.0000 0.5000
O ×8 at 0.8605 0.8659 0.1404
O ×8 at 0.1104 0.8841 0.3880
O ×8 at 0.3636 0.1307 0.3643
O ×8 at 0.1119 0.3838 0.8898
Volume 308.3 Å³ per formula unit, formation energy -1343 kcal/mol

K3VO8
Space group I-42m (No. 121), 24 atoms in the conventional cell
Cell: a = 6.655 Å, c = 7.546 Å
K ×4 at 0.5000 0.0000 0.7500
K ×2 at 0.5000 0.5000 0.5000
V ×2 at 0.5000 0.5000 0.0000
O ×8 at 0.2941 0.7059 0.0120
O ×8 at 0.8644 0.1356 0.6848
Volume 167.1 Å³ per formula unit, formation energy -397 kcal/mol
Same arrangement of atoms: K3CrO8, Rb3NbO8, K3NbO8

Fe4Si
Space group Fmmm (No. 69), 20 atoms in the conventional cell
Cell: a = 3.021 Å, b = 4.043 Å, c = 18.925 Å
Fe ×8 at 0.0000 0.0000 0.4050
Fe ×8 at 0.5000 0.0000 0.3015
Si ×4 at 0.0000 0.5000 0.5000
Volume 57.8 Å³ per formula unit, formation energy -2 kcal/mol

Dy4Te3S4
Space group C2/m (No. 12), 22 atoms in the conventional cell
Cell: a = 6.688 Å, b = 13.740 Å, c = 6.675 Å, β = 102.91 °
Dy ×8 at 0.2597 0.1593 0.2554
Te ×4 at 0.8668 0.5000 0.6347
Te ×2 at 0.5000 0.5000 0.0000
S ×4 at 0.5000 0.2878 0.5000
S ×4 at 0.5000 0.2178 0.0000
Volume 299.0 Å³ per formula unit, formation energy -500 kcal/mol

CaCo2P2
Space group I4/mmm (No. 139), 10 atoms in the conventional cell
Cell: a = 3.847 Å, c = 9.508 Å
Ca ×2 at 0.5000 0.5000 0.5000
Co ×4 at 0.5000 0.0000 0.2500
P ×4 at 0.5000 0.5000 0.1279
Volume 70.4 Å³ per formula unit, formation energy -99 kcal/mol
Same arrangement of atoms: HfNi2Si2, CaAl2Ga2, ThCr2Si2, CeMn2Si2

Rb2PrAuCl6
Space group Fm-3m (No. 225), 40 atoms in the conventional cell
Cell: a = 10.749 Å
Rb ×8 at 0.2500 0.7500 0.2500
Pr ×4 at 0.5000 0.5000 0.0000
Au ×4 at 0.5000 0.5000 0.5000
Cl ×24 at 0.2505 0.0000 0.0000
Volume 310.5 Å³ per formula unit, formation energy -438 kcal/mol
Same arrangement of atoms: Cs2CuDyCl6, Na2LiScCl6, Eu2ZrVO6, Eu2TmTaO6

Rb2Mg
Space group I4/mcm (No. 140), 12 atoms in the conventional cell
Cell: a = 9.999 Å, c = 6.959 Å
Rb ×8 at 0.3348 0.1652 0.5000
Mg ×4 at 0.5000 0.5000 0.2500
Volume 173.9 Å³ per formula unit, formation energy 11 kcal/mol